# Crystal structures (calculated, ±0.9 kcal/mol per atom)

TlFeO2
Space group R32 (No. 155), 24 atoms in the conventional cell
Cell: a = 5.479 Å, c = 14.545 Å
O ×3 at 0.0000 0.0000 0.5000
O ×9 at 0.9858 0.3191 0.6667
Fe ×6 at 0.0000 0.0000 0.6267
Tl ×6 at 0.3333 0.6667 0.5448
Volume 63.0 Å³ per formula unit, formation energy -118 kcal/mol

TmFeO3
Space group Pnma (No. 62), 20 atoms in the conventional cell
Cell: a = 5.570 Å, b = 7.550 Å, c = 5.216 Å
Tm ×4 at 0.4269 0.7500 0.0211
Fe ×4 at 0.0000 0.5000 0.0000
O ×8 at 0.8069 0.4390 0.6891
O ×4 at 0.9549 0.2500 0.1198
Volume 54.8 Å³ per formula unit, formation energy -331 kcal/mol

FeUO4
Space group Pbcn (No. 60), 24 atoms in the conventional cell
Cell: a = 4.869 Å, b = 11.895 Å, c = 5.107 Å
U ×4 at 0.5000 0.3318 0.7500
Fe ×4 at 0.5000 0.0629 0.7500
O ×8 at 0.7319 0.0530 0.4283
O ×8 at 0.7201 0.1904 0.9090
Volume 73.9 Å³ per formula unit, formation energy -381 kcal/mol

FeV3O8
Space group P1 (No. 1), 12 atoms in the conventional cell
Cell: a = 5.442 Å, b = 5.643 Å, c = 7.666 Å, α = 89.95 °, β = 88.07 °, γ = 89.94 °
V ×1 at 0.9376 0.0104 0.1222
V ×1 at 0.5652 0.4973 0.6254
V ×1 at 0.4347 0.9972 0.3786
Fe ×1 at 0.0602 0.5104 0.8754
O ×1 at 0.9499 0.2918 0.0406
O ×1 at 0.8672 0.4959 0.6803
O ×1 at 0.6405 0.9398 0.1881
O ×1 at 0.4839 0.7696 0.5445
O ×1 at 0.5174 0.2857 0.4690
O ×1 at 0.3845 0.4401 0.8065
O ×1 at 0.1184 0.9950 0.3019
O ×1 at 0.0407 0.8151 0.9676
Volume 235.3 Å³ per formula unit, formation energy -590 kcal/mol

FeVO4
Space group Cmcm (No. 63), 24 atoms in the conventional cell
Cell: a = 5.609 Å, b = 8.248 Å, c = 6.079 Å
V ×4 at 0.0000 0.8596 0.2500
Fe ×4 at 0.5000 0.0000 0.0000
O ×8 at 0.2651 0.0199 0.7500
O ×8 at 0.0000 0.2596 0.9694
Volume 70.3 Å³ per formula unit, formation energy -288 kcal/mol

FeV2O4
Space group Fddd (No. 70), 56 atoms in the conventional cell, origin choice 2
Cell: a = 8.348 Å, b = 8.385 Å, c = 8.544 Å
V ×16 at 0.7500 0.0000 0.7500
Fe ×8 at 0.6250 0.6250 0.6250
O ×32 at 0.7410 0.2400 0.7358
Volume 74.8 Å³ per formula unit, formation energy -365 kcal/mol